Relaxed crystal structures (calculated, from a machine-learned potential, ±0.7 kcal/mol per atom)

MnAsO4
Space group P2_1/c (No. 14), 24 atoms in the conventional cell
Cell: a = 4.766 Å, b = 8.918 Å, c = 7.933 Å, β = 123.47 °
Mn ×2 at 0.0000 0.5000 0.0000
Mn ×2 at 0.5000 0.0000 0.0000
As ×4 at 0.1874 0.3198 0.7215
O ×4 at 0.2517 0.1222 0.4405
O ×4 at 0.1712 0.8769 0.9870
O ×4 at 0.4799 0.6208 0.2822
O ×4 at 0.8561 0.6304 0.7712
Volume 70.3 Å³ per formula unit, formation energy -239 kcal/mol

Cs2As8S13
Space group Pbcn (No. 60), 184 atoms in the conventional cell
Cell: a = 17.502 Å, b = 11.901 Å, c = 23.280 Å
Cs ×8 at 0.3040 0.5517 0.6325
Cs ×8 at 0.2035 0.4520 0.3789
As ×8 at 0.4183 0.8503 0.5600
As ×8 at 0.0784 0.1588 0.9684
As ×8 at 0.4757 0.8745 0.0614
As ×8 at 0.5668 0.5803 0.1910
As ×8 at 0.9402 0.2960 0.3025
As ×8 at 0.9172 0.2290 0.6736
As ×8 at 0.5890 0.0934 0.2884
As ×8 at 0.4097 0.3730 0.9628
S ×8 at 0.5099 0.0154 0.6319
S ×8 at 0.4968 0.5700 0.9088
S ×8 at 0.6544 0.2440 0.0949
S ×8 at 0.3573 0.3334 0.8751
S ×8 at 0.6645 0.5186 0.5098
S ×8 at 0.6715 0.7540 0.9935
S ×8 at 0.1727 0.6709 0.2768
S ×8 at 0.6033 0.7504 0.3904
S ×8 at 0.6171 0.0155 0.9803
S ×8 at 0.6347 0.4258 0.2158
S ×8 at 0.6609 0.8393 0.8623
S ×8 at 0.6445 0.9256 0.2699
S ×8 at 0.6370 0.3398 0.7637
Volume 606.1 Å³ per formula unit, formation energy -223 kcal/mol

RuMo2Se4
Space group P-1 (No. 2), 14 atoms in the conventional cell
Cell: a = 6.600 Å, b = 6.605 Å, c = 6.703 Å, α = 92.10 °, β = 94.27 °, γ = 93.87 °
Mo ×2 at 0.2309 0.5407 0.4100
Mo ×2 at 0.4164 0.2316 0.5512
Ru ×2 at 0.5492 0.4122 0.2328
Se ×2 at 0.2189 0.2086 0.2125
Se ×2 at 0.3714 0.7234 0.1181
Se ×2 at 0.1312 0.3679 0.7362
Se ×2 at 0.7377 0.1327 0.3746
Volume 145.2 Å³ per formula unit, formation energy -101 kcal/mol

Ba2MgNb6N2O14
Space group P1 (No. 1), 25 atoms in the conventional cell
Cell: a = 3.956 Å, b = 9.493 Å, c = 9.624 Å, α = 84.02 °, β = 89.99 °, γ = 89.89 °
Ba ×1 at 0.2393 0.9985 0.7931
Ba ×1 at 0.2462 0.8758 0.1938
Mg ×1 at 0.7395 0.0564 0.4824
Nb ×1 at 0.7418 0.7024 0.9389
Nb ×1 at 0.2430 0.5266 0.7638
Nb ×1 at 0.7509 0.7422 0.5456
Nb ×1 at 0.2406 0.3006 0.4552
Nb ×1 at 0.7401 0.4724 0.2755
Nb ×1 at 0.2414 0.2612 0.1157
N ×1 at 0.2403 0.4314 0.2616
N ×1 at 0.7407 0.6315 0.1213
O ×1 at 0.2406 0.1109 0.0169
O ×1 at 0.2418 0.7065 0.8834
O ×1 at 0.2434 0.4010 0.9162
O ×1 at 0.7428 0.5896 0.7446
O ×1 at 0.7390 0.8962 0.6561
O ×1 at 0.2416 0.3987 0.6120
O ×1 at 0.2417 0.7066 0.5829
O ×1 at 0.2398 0.1052 0.5436
O ×1 at 0.7471 0.8767 0.3864
O ×1 at 0.7408 0.2799 0.4339
O ×1 at 0.7381 0.5881 0.4249
O ×1 at 0.2453 0.1449 0.2832
O ×1 at 0.7418 0.3104 0.1253
O ×1 at 0.7408 0.8906 0.9691
Volume 359.4 Å³ per formula unit, formation energy -1509 kcal/mol